## Relaxed crystal structures (calculated, ±0.03 eV/atom)

Hg3Se4O12
Space group P2_1/c (No. 14), 38 atoms in the conventional cell
Cell: a = 9.281 Å, b = 9.286 Å, c = 7.483 Å, β = 112.28 °
Hg ×4 at 0.1623 0.3684 0.5323; neighbours 6 O at 2.17–2.66 Å
Hg ×2 at 0.0000 0.0000 0.5000; neighbours 6 O at 2.15–2.47 Å
Se ×4 at 0.3864 0.0953 0.7311; neighbours 3 O at 1.64–1.71 Å
Se ×4 at 0.7911 0.3415 0.2388; neighbours 3 O at 1.70–1.72 Å
O ×4 at 0.4051 0.2030 0.5672; neighbours 1 Se at 1.64 Å, 1 Hg at 2.66 Å
O ×4 at 0.2097 0.1469 0.7334; neighbours 1 Se at 1.71 Å, 3 Hg at 2.44–2.49 Å
O ×4 at 0.3719 0.9240 0.6754; neighbours 1 Se at 1.64 Å
O ×4 at 0.7119 0.4303 0.3778; neighbours 1 Se at 1.70 Å, 1 Hg at 2.17 Å
O ×4 at 0.9435 0.2508 0.4068; neighbours 1 Se at 1.72 Å, 2 Hg at 2.18–2.43 Å
O ×4 at 0.8949 0.4877 0.2116; neighbours 1 Se at 1.72 Å, 2 Hg at 2.15–2.55 Å
Volume 298.4 Å³ per formula unit, formation energy −0.609 eV/atom

HgSeO3
Space group Pnma (No. 62), 20 atoms in the conventional cell
Cell: a = 6.063 Å, b = 8.122 Å, c = 5.925 Å
Hg ×4 at 0.0000 0.0000 0.5000; neighbours 6 O at 2.09–2.65 Å
Se ×4 at 0.9451 0.2500 0.9975; neighbours 3 O at 1.66–1.73 Å
O ×8 at 0.1980 0.9132 0.1202; neighbours 1 Se at 1.73 Å, 2 Hg at 2.09–2.65 Å
O ×4 at 0.1383 0.7500 0.7361; neighbours 1 Se at 1.66 Å, 2 Hg at 2.60 Å
Volume 73.0 Å³ per formula unit, formation energy −0.788 eV/atom